Relaxed crystal structures (calculated, machine-learned potential, ±5 kJ/mol per atom)

### Mg6FeNbO8
Space group Amm2 (No. 38), 32 atoms in the conventional cell
Cell: a = 8.592 Å, b = 6.044 Å, c = 5.916 Å
Mg ×2 at 0.0000 0.0000 0.0002
Mg ×2 at 0.0000 0.0000 0.4966
Mg ×8 at 0.7555 0.2457 0.7485
Nb ×2 at 0.5000 0.0000 0.4694
Fe ×2 at 0.5000 0.0000 0.0519
O ×4 at 0.7604 0.0000 0.0003
O ×4 at 0.7575 0.0000 0.4966
O ×4 at 0.5000 0.2212 0.7488
O ×4 at 0.0000 0.2485 0.7484
Volume 153.6 Å³ per formula unit, formation energy -4051 kJ/mol

### Mg6FeNbO8
Space group P4/mmm (No. 123), 16 atoms in the conventional cell
Cell: a = 4.288 Å, c = 8.530 Å
Mg ×1 at 0.0000 0.0000 0.0000
Mg ×1 at 0.0000 0.0000 0.5000
Mg ×4 at 0.5000 0.0000 0.2436
Nb ×1 at 0.5000 0.5000 0.5000
Fe ×1 at 0.5000 0.5000 0.0000
O ×2 at 0.5000 0.5000 0.2412
O ×2 at 0.0000 0.0000 0.2510
O ×2 at 0.5000 0.0000 0.0000
O ×2 at 0.5000 0.0000 0.5000
Volume 156.8 Å³ per formula unit, formation energy -3973 kJ/mol

### Mg14FeNi
Space group P-6m2 (No. 187), 16 atoms in the conventional cell
Cell: a = 6.186 Å, c = 9.821 Å
Mg ×3 at 0.0022 0.5011 0.0000
Mg ×3 at 0.9978 0.4989 0.5000
Mg ×6 at 0.1585 0.8415 0.2541
Mg ×2 at 0.6667 0.3333 0.2479
Fe ×1 at 0.0000 0.0000 0.0000
Ni ×1 at 0.0000 0.0000 0.5000
Volume 325.5 Å³ per formula unit, formation energy 141 kJ/mol

### Mg6FeNi
Space group P-6m2 (No. 187), 8 atoms in the conventional cell
Cell: a = 5.953 Å, c = 4.736 Å
Mg ×3 at 0.4929 0.9859 0.0000
Mg ×3 at 0.8397 0.6794 0.5000
Fe ×1 at 0.0000 0.0000 0.0000
Ni ×1 at 0.3333 0.6667 0.5000
Volume 145.4 Å³ per formula unit, formation energy 96 kJ/mol

### Mg6FeNi
Space group Amm2 (No. 38), 16 atoms in the conventional cell
Cell: a = 4.740 Å, b = 5.931 Å, c = 10.526 Å
Mg ×4 at 0.5000 0.7624 0.0876
Mg ×2 at 0.5000 0.5000 0.3329
Mg ×4 at 0.0000 0.2384 0.4107
Mg ×2 at 0.0000 0.5000 0.1675
Fe ×2 at 0.5000 0.0000 0.3178
Ni ×2 at 0.0000 0.0000 0.1856
Volume 148.0 Å³ per formula unit, formation energy 125 kJ/mol

### MgNi6Fe7O16
Space group P1 (No. 1), 30 atoms in the conventional cell
Cell: a = 5.890 Å, b = 5.897 Å, c = 10.373 Å, α = 89.69 °, β = 74.07 °, γ = 60.07 °
Mg ×1 at 0.1460 0.9243 0.7832
Fe ×1 at 0.6387 0.6819 0.0535
Fe ×1 at 0.0097 0.9908 0.0338
Fe ×1 at 0.6219 0.9409 0.3150
Fe ×1 at 0.6229 0.4410 0.3156
Fe ×1 at 0.2480 0.3786 0.1315
Fe ×1 at 0.6198 0.9540 0.8147
Fe ×1 at 0.6205 0.4222 0.8178
Ni ×1 at 0.1221 0.9415 0.3142
Ni ×1 at 0.6381 0.6809 0.5572
Ni ×1 at 0.1205 0.6803 0.5538
Ni ×1 at 0.1215 0.1991 0.5535
Ni ×1 at 0.6220 0.1894 0.5607
Ni ×1 at 0.1250 0.4349 0.8131
O ×1 at 0.8539 0.5770 0.1985
O ×1 at 0.3776 0.8120 0.4357
O ×1 at 0.8563 0.8320 0.4416
O ×1 at 0.8564 0.3150 0.4413
O ×1 at 0.3882 0.5748 0.1897
O ×1 at 0.3853 0.0478 0.1927
O ×1 at 0.3808 0.3117 0.4378
O ×1 at 0.8421 0.0828 0.2192
O ×1 at 0.3904 0.7977 0.9158
O ×1 at 0.8785 0.5572 0.6830
O ×1 at 0.8822 0.8073 0.9214
O ×1 at 0.8871 0.2961 0.9186
O ×1 at 0.3814 0.5553 0.6834
O ×1 at 0.3813 0.0605 0.6825
O ×1 at 0.8804 0.0621 0.6793
O ×1 at 0.3723 0.3155 0.9356
Volume 296.5 Å³ per formula unit, formation energy -4388 kJ/mol